# Relaxed crystal structure (calculated, ±3 kJ/mol per atom)

### LiMgCl3
Space group R-3 (No. 148), 30 atoms in the conventional cell
Cell: a = 6.259 Å, c = 17.313 Å
Li ×6 at 0.0000 0.0000 0.8545; neighbours 6 Cl at 2.45–2.69 Å
Mg ×6 at 0.6667 0.3333 0.9919; neighbours 6 Cl at 2.46–2.51 Å
Cl ×18 at 0.0138 0.6570 0.9182; neighbours 2 Li at 2.45–2.69 Å, 2 Mg at 2.46–2.51 Å
Volume 97.9 Å³ per formula unit, formation energy -1050 kJ/mol